## Crystal structures (calculated, machine-learned potential, ±0.7 kcal/mol per atom)

Na2Ba2SrAl4F20
Space group P2_1/c (No. 14), 58 atoms in the conventional cell
Cell: a = 5.213 Å, b = 20.104 Å, c = 8.697 Å, β = 126.25 °
Ba ×4 at 0.0269 0.7222 0.0074; neighbours 12 F at 2.67–3.38 Å
Na ×4 at 0.2271 0.9097 0.2340; neighbours 8 F at 2.14–2.69 Å
Sr ×2 at 0.0000 0.5000 0.0000; neighbours 10 F at 2.48–3.00 Å
Al ×4 at 0.5214 0.6375 0.5394; neighbours 6 F at 1.78–1.86 Å
Al ×4 at 0.7026 0.8988 0.7157; neighbours 6 F at 1.77–1.84 Å
F ×4 at 0.6898 0.5673 0.6939; neighbours 1 Al at 1.78 Å, 1 Sr at 2.54 Å, 2 Na at 2.65–2.67 Å
F ×4 at 0.6916 0.8108 0.7218; neighbours 1 Al at 1.77 Å, 3 Ba at 2.69–3.29 Å
F ×4 at 0.4605 0.6775 0.7000; neighbours 1 Al at 1.79 Å, 1 Na at 2.25 Å, 2 Ba at 2.71–2.74 Å
F ×4 at 0.9011 0.6766 0.6600; neighbours 1 Al at 1.78 Å, 1 Na at 2.24 Å, 2 Ba at 2.71–2.84 Å
F ×4 at 0.3079 0.4865 0.7993; neighbours 1 Al at 1.77 Å, 1 Na at 2.14 Å, 2 Sr at 2.95–3.00 Å
F ×4 at 0.2898 0.6022 0.0163; neighbours 1 Al at 1.80 Å, 1 Na at 2.29 Å, 1 Sr at 2.50 Å, 1 Ba at 2.75 Å
F ×4 at 0.8174 0.6042 0.0592; neighbours 1 Al at 1.78 Å, 1 Sr at 2.48 Å, 1 Na at 2.69 Å, 1 Ba at 2.76 Å
F ×4 at 0.3406 0.7069 0.3828; neighbours 1 Al at 1.78 Å, 3 Ba at 2.67–3.38 Å
F ×4 at 0.1218 0.5994 0.4236; neighbours 2 Al at 1.84–1.86 Å, 1 Na at 2.42 Å
F ×4 at 0.5813 0.5962 0.3762; neighbours 2 Al at 1.82–1.84 Å
Volume 367.5 Å³ per formula unit, formation energy -2640 kcal/mol

Ba2Ni2AlF11
Space group P3_2 (No. 145), 48 atoms in the conventional cell
Cell: a = 7.254 Å, c = 13.942 Å
Ba ×3 at 0.5398 0.1935 0.6687; neighbours 12 F at 2.63–3.26 Å
Ba ×3 at 0.1786 0.4978 0.8052; neighbours 11 F at 2.58–3.37 Å
Al ×3 at 0.1639 0.0016 0.8741; neighbours 6 F at 1.73–1.88 Å
Ni ×3 at 0.6487 0.9945 0.8834; neighbours 6 F at 1.94–2.17 Å
Ni ×3 at 0.8168 0.7716 0.7209; neighbours 5 F at 1.92–2.10 Å
F ×3 at 0.6553 0.0760 0.0194; neighbours 2 Ni at 1.97 Å, 2 Ba at 2.76–2.80 Å
F ×3 at 0.5147 0.6993 0.9235; neighbours 1 Ni at 1.94 Å, 2 Ba at 2.64–2.69 Å
F ×3 at 0.0827 0.4317 0.4971; neighbours 1 Al at 1.83 Å, 1 Ni at 2.09 Å, 2 Ba at 2.67–2.87 Å
F ×3 at 0.5321 0.2424 0.1784; neighbours 1 Ni at 1.95 Å, 3 Ba at 2.70–2.82 Å
F ×3 at 0.9103 0.6365 0.1959; neighbours 1 Al at 1.78 Å, 3 Ba at 2.68–3.17 Å
F ×3 at 0.2533 0.3162 0.0841; neighbours 2 Ni at 1.92–1.94 Å, 1 Ba at 2.79 Å
F ×3 at 0.2438 0.9819 0.9883; neighbours 1 Al at 1.73 Å, 2 Ba at 2.58–3.26 Å
F ×3 at 0.0209 0.4731 0.0227; neighbours 1 Ni at 1.96 Å, 3 Ba at 2.63–3.22 Å
F ×3 at 0.9812 0.1018 0.9127; neighbours 1 Al at 1.88 Å, 2 Ni at 2.10–2.17 Å, 1 Ba at 2.90 Å
F ×3 at 0.9857 0.0931 0.4160; neighbours 1 Al at 1.80 Å, 1 Ni at 2.00 Å, 2 Ba at 2.95–3.37 Å
F ×3 at 0.9337 0.7395 0.8676; neighbours 1 Al at 1.80 Å, 2 Ba at 2.76–3.18 Å
Volume 211.8 Å³ per formula unit, formation energy -1258 kcal/mol

Ba2AlW2F11
Space group P3_2 (No. 145), 48 atoms in the conventional cell
Cell: a = 7.301 Å, c = 15.331 Å
Ba ×3 at 0.8284 0.8484 0.6194; neighbours 10 F at 2.56–3.52 Å
Ba ×3 at 0.4539 0.0879 0.7551; neighbours 10 F at 2.60–3.11 Å
Al ×3 at 0.5897 0.6937 0.8628; neighbours 6 F at 1.74–1.97 Å
W ×3 at 0.9482 0.5726 0.8492; neighbours 6 F at 1.99–2.57 Å, 1 W at 2.26 Å
W ×3 at 0.0786 0.4352 0.7520; neighbours 4 F at 2.04–2.13 Å, 1 W at 2.26 Å
F ×3 at 0.0586 0.8544 0.1186; neighbours 1 W at 2.04 Å, 2 Ba at 2.70–2.81 Å
F ×3 at 0.8606 0.4275 0.9665; neighbours 1 W at 2.02 Å, 2 Ba at 2.66–2.90 Å
F ×3 at 0.5609 0.1730 0.5095; neighbours 1 Al at 1.97 Å, 1 W at 2.14 Å, 1 Ba at 2.60 Å
F ×3 at 0.6329 0.7951 0.2209; neighbours 1 W at 1.99 Å, 2 Ba at 2.73–3.47 Å
F ×3 at 0.9981 0.2039 0.1184; neighbours 1 Al at 1.77 Å, 2 Ba at 2.56–3.52 Å, 1 W at 2.57 Å
F ×3 at 0.6374 0.9123 0.0573; neighbours 2 W at 2.13–2.20 Å, 2 Ba at 2.70–2.94 Å
F ×3 at 0.7968 0.7548 0.9425; neighbours 1 Al at 1.82 Å, 1 W at 2.55 Å, 2 Ba at 2.63 Å
F ×3 at 0.3570 0.1720 0.0267; neighbours 1 W at 2.04 Å, 2 Ba at 2.63–2.71 Å
F ×3 at 0.6223 0.9476 0.8770; neighbours 1 Al at 1.76 Å, 2 Ba at 2.70–2.78 Å
F ×3 at 0.3602 0.7613 0.4415; neighbours 1 Al at 1.82 Å, 1 W at 2.09 Å, 1 Ba at 3.11 Å
F ×3 at 0.3979 0.5467 0.9407; neighbours 1 Al at 1.74 Å, 2 Ba at 2.76–2.85 Å
Volume 235.9 Å³ per formula unit, formation energy -1147 kcal/mol